# Relaxed crystal structure (computed, ±3 kJ/mol per atom)

### Cr3V3W2O16
Space group P1 (No. 1), 24 atoms in the conventional cell
Cell: a = 5.826 Å, b = 5.854 Å, c = 9.068 Å, α = 89.51 °, β = 88.21 °, γ = 60.40 °
V ×1 at 0.3394 0.8401 0.2284
V ×1 at 0.1757 0.1627 0.7266
V ×1 at 0.1656 0.6540 0.7117
Cr ×1 at 0.8267 0.3471 0.2083
Cr ×1 at 0.8247 0.8365 0.2086
Cr ×1 at 0.6587 0.1648 0.7071
W ×1 at 0.6798 0.6550 0.4948
W ×1 at 0.3438 0.3407 0.9967
O ×1 at 0.8303 0.3426 0.5927
O ×1 at 0.9503 0.5288 0.3353
O ×1 at 0.6440 0.6821 0.1060
O ×1 at 0.0064 0.9996 0.3032
O ×1 at 0.9989 0.0044 0.8028
O ×1 at 0.8254 0.8261 0.5913
O ×1 at 0.5175 0.5285 0.3443
O ×1 at 0.5200 0.9596 0.3445
O ×1 at 0.6571 0.1752 0.0939
O ×1 at 0.3568 0.8167 0.5963
O ×1 at 0.4758 0.0416 0.8424
O ×1 at 0.4820 0.4682 0.8390
O ×1 at 0.3236 0.3198 0.6056
O ×1 at 0.1784 0.1802 0.0963
O ×1 at 0.0458 0.4698 0.8465
O ×1 at 0.1733 0.6558 0.0933
Volume 268.8 Å³ per formula unit, formation energy -5239 kJ/mol